# CeLuS3 polymorphs (computed, ±7 meV/atom)

a) Cmcm, 118.1 Å³ per formula unit, energy above the lowest 169 meV/atom
   Ce: 6 S at 2.80 Å
   Lu: 8 S at 2.66–3.49 Å
   S: 3 Lu at 2.79–3.49 Å, 2 Ce at 2.81 Å
   S: 2 Lu at 2.66 Å, 2 Ce at 2.80 Å
b) Cmcm, 114.1 Å³ per formula unit, energy above the lowest 0 meV/atom
   Ce: 8 S at 2.80–3.22 Å
   Lu: 6 S at 2.59–2.69 Å
   S: 2 Lu at 2.69 Å, 3 Ce at 2.97–3.22 Å
   S: 2 Lu at 2.59 Å, 2 Ce at 2.80 Å

# Mixtures of solids and their lowest-energy products at 0 K

LuCl3 + BeCl2: no products of lower energy found
MnCl2 + ScCl3: no products of lower energy found
CdO + Al2O3: no products of lower energy found

LuCl3 + Mn: no products of lower energy found
5 Tl2S + 5 SnS -> 2 Tl + 2 Tl2Sn2S3 + Tl4SnS4   -0.05 ± 0.9 eV
PdO + RuO2: no products of lower energy found
3 PbF4 + 4 Sm -> 3 Pb + 4 SmF3   -42.13 ± 0.4 eV
AsF5 + SmF3: no products of lower energy found
AsI3 + RbI: no products of lower energy found
Ac2O3 + 2 Sc -> 2 Ac + Sc2O3   -1.63 ± 0.14 eV
ScBr3 + Bi: no products of lower energy found
FeF2 + SiF4: no products of lower energy found
Rh2S3 + PbS: no products of lower energy found

# Numbers of Cl neighbours of Lu, 32 sites with Cl alone

neighbours: 6, 7
share: 94%, 6%

# Mixtures of solids and their lowest-energy products at 0 K

LuCl3 + TcCl4: no products of lower energy found

Cr2O3 + Pb: no products of lower energy found

4 AuCl3 + 3 Hf -> 4 Au + 3 HfCl4
Formation energies (eV): AuCl3 -1.251; Hf 0.000; Au 0.000; HfCl4 -10.397.
ΔE = 4×(0.000) + 3×(-10.397) − 4×(-1.251) − 3×(0.000) ≈ -26.19 ± 0.4 eV

PtTe2 + 4 Cs -> Pt + 2 Cs2Te
Formation energies (eV): PtTe2 -1.181; Cs 0.000; Pt 0.000; Cs2Te -3.675.
ΔE = 1×(0.000) + 2×(-3.675) − 1×(-1.181) − 4×(0.000) ≈ -6.17 ± 0.3 eV

LiF + UF6: no products of lower energy found

3 SnF4 + 4 Ga -> 3 Sn + 4 GaF3
Formation energies (eV): SnF4 -12.912; Ga 0.000; Sn 0.000; GaF3 -11.765.
ΔE = 3×(0.000) + 4×(-11.765) − 3×(-12.912) − 4×(0.000) ≈ -8.32 ± 0.4 eV

EuCl2 + Tm: no products of lower energy found

ThO2 + As2O5: no products of lower energy found

LuCl3 + BiCl3: no products of lower energy found

2 MoO3 + 3 W → 2 Mo + 3 WO2
Formation energies (eV): MoO3 -7.804; W 0.000; Mo 0.000; WO2 -6.149.
ΔE = 2×(0.000) + 3×(-6.149) − 2×(-7.804) − 3×(0.000) ≈ -2.84 ± 0.2 eV

ScCl3 + GaCl3: no products of lower energy found

TmN + Hf3N4: no products of lower energy found

LuCl3 + OsCl4: no products of lower energy found

2 PCl5 + 5 Sr → 2 P + 5 SrCl2
Formation energies (kcal/mol): PCl5 -104.5; Sr 0.0; P 0.0; SrCl2 -200.2.
ΔE = 2×(0.0) + 5×(-200.2) − 2×(-104.5) − 5×(0.0) ≈ -792 ± 8 kcal/mol

NdF3 + GaF3: no products of lower energy found

PBr3 + PrBr3: no products of lower energy found

LuCl3 + SbCl5: no products of lower energy found

SmI3 + 3 Rb ⟶ Sm + 3 RbI
Formation energies (kcal/mol): SmI3 -140.2; Rb 0.0; Sm 0.0; RbI -79.7.
ΔE = 1×(0.0) + 3×(-79.7) − 1×(-140.2) − 3×(0.0) ≈ -99 ± 3 kcal/mol

OsSe2 + SnSe2: no products of lower energy found

ErI3 + Pd: no products of lower energy found

YbF3 + Ga: no products of lower energy found

Y2Te3 + Cs2Te: no products of lower energy found

2 Mg3N2 + 2 Ta3N5 ⟶ N2 + 2 Mg2TaN3 + 2 MgTa2N3
Formation energies (kcal/mol): Mg3N2 -104.6; Ta3N5 -194.0; N2 0.0; Mg2TaN3 -158.3; MgTa2N3 -183.2.
ΔE = 1×(0.0) + 2×(-158.3) + 2×(-183.2) − 2×(-104.6) − 2×(-194.0) ≈ -86 ± 50 kcal/mol

Y2Te3 + 6 Na ⟶ 2 Y + 3 Na2Te
Formation energies (kcal/mol): Y2Te3 -194.0; Na 0.0; Y 0.0; Na2Te -76.8.
ΔE = 2×(0.0) + 3×(-76.8) − 1×(-194.0) − 6×(0.0) ≈ -36 ± 10 kcal/mol

# Median bond lengths in relaxed crystals

| bond | neighbours | average length, median (Å) | average length, middle 80% (Å) | crystals | example |
| --- | --- | --- | --- | --- | --- |
| Lu(III)–Cl | 6 | 2.56 | 2.55–2.58 | 20 | Rb2AgLuCl6 |

# Mixtures of solids and their lowest-energy products at 0 K

LuCl3 + Al: no products of lower energy found

Tl2Te3 + 2 Ho → 2 Tl + Ho2Te3
Formation energies (kcal/mol): Tl2Te3 -19; Ho 0; Tl 0; Ho2Te3 -190.
ΔE = 2×(0) + 1×(-190) − 1×(-19) − 2×(0) = -171 ± 6 kcal/mol

Ce2Te3 + 2 Sm → Ce + CeTe + 2 SmTe
Formation energies (kcal/mol): Ce2Te3 -203.6; Sm 0.0; Ce 0.0; CeTe -78.9; SmTe -87.3.
ΔE = 1×(0.0) + 1×(-78.9) + 2×(-87.3) − 1×(-203.6) − 2×(0.0) ≈ -50 ± 6 kcal/mol

MnI2 + LaI3: no products of lower energy found

GeI2 + BaI2: no products of lower energy found

3 ZrSe2 + 4 Lu → 3 Zr + 2 Lu2Se3
Formation energies (kcal/mol): ZrSe2 -105; Lu 0; Zr 0; Lu2Se3 -244.
ΔE = 3×(0) + 2×(-244) − 3×(-105) − 4×(0) = -173 ± 11 kcal/mol